Na2TeSe3 polymorphs (computed, from a machine-learned potential, ±7 meV/atom)

a) C2/c, 163.0 Å³ per formula unit, relative energy 0 meV/atom
   Na: 6 Se at 2.97–3.02 Å
   Na: 6 Se at 2.98–3.45 Å
   Te: 3 Se at 2.49–2.51 Å
   Se: 1 Te at 2.49 Å, 5 Na at 2.97–3.45 Å
   Se: 1 Te at 2.51 Å, 4 Na at 2.99–3.02 Å
   Se: 1 Te at 2.50 Å, 3 Na at 2.98–3.02 Å

b) P2_1/c, 162.7 Å³ per formula unit, relative energy 0 meV/atom
   Na: 6 Se at 2.93–3.40 Å
   Na: 6 Se at 2.97–3.06 Å
   Te: 3 Se at 2.49–2.51 Å
   Se: 1 Te at 2.50 Å, 3 Na at 2.95–3.00 Å
   Se: 1 Te at 2.51 Å, 4 Na at 2.99–3.05 Å
   Se: 1 Te at 2.49 Å, 5 Na at 2.93–3.40 Å

---

Na2ThP2O8 polymorphs (±8 kJ/mol)

1) C2/c, 159.9 Å³ per formula unit, energy above the lowest 1.5 kJ/mol; a = 7.012 Å, b = 21.636 Å, c = 9.042 Å, β = 111.2 °
   Na: 8 to 9 O at 2.35–2.99 Å
   Th: 10 O at 2.32–3.18 Å
   P: 4 O at 1.52–1.56 Å
   O: 1 P at 1.52–1.56 Å, 1 to 3 Na at 2.35–2.99 Å, 1 to 3 Th at 2.32–3.18 Å

2) P2_1/c, 159.7 Å³ per formula unit, energy above the lowest 0.0 kJ/mol; a = 6.971 Å, b = 21.662 Å, c = 9.108 Å, β = 111.8 °
   Na: 6 to 9 O at 2.31–3.03 Å
   Th: 9 to 10 O at 2.29–3.09 Å
   P: 4 O at 1.52–1.56 Å
   O: 1 P at 1.52–1.56 Å, 1 to 3 Na at 2.31–3.03 Å, 1 to 3 Th at 2.29–3.09 Å

---

Na2Ti12O25 polymorphs (±30 kJ/mol)

1) P1, 478.1 Å³ per formula unit, energy above the lowest 0.0 kJ/mol; a = 7.461 Å, b = 9.944 Å, c = 14.468 Å, α = 75.1 °, β = 90.0 °, γ = 68.0 °
   Na: 4 to 6 O at 2.36–3.01 Å
   Ti: 6 O at 1.73–2.30 Å
   O: 2 to 4 Ti at 1.73–2.30 Å, 0 to 2 Na at 2.36–3.01 Å

2) P2/m, 476.7 Å³ per formula unit, energy above the lowest 11.8 kJ/mol; a = 9.245 Å, b = 3.729 Å, c = 14.398 Å, β = 106.2 °
   Na: 6 O at 2.45–2.93 Å
   Ti: 6 O at 1.75–2.26 Å
   O: 2 to 4 Ti at 1.75–2.26 Å, 0 to 2 Na at 2.45–2.93 Å

---

Na2Ti2O5 polymorphs (±7 meV/atom)

1) Pbcn, 148.4 Å³ per formula unit, energy above the lowest 44 meV/atom
   Na: 4 O at 2.28–2.35 Å
   Ti: 4 O at 1.73–1.85 Å
   O: 1 to 2 Ti at 1.73–1.85 Å, 0 to 3 Na at 2.28–2.35 Å
2) C2/m, 120.4 Å³ per formula unit, energy above the lowest 0 meV/atom
   Na: 5 O at 2.29–2.77 Å
   Ti: 5 O at 1.70–2.04 Å
   O: 1 to 3 Ti at 1.70–2.04 Å, 1 to 4 Na at 2.29–2.77 Å
3) P2_1/c, 139.3 Å³ per formula unit, energy above the lowest 55 meV/atom
   Na: 4 to 5 O at 2.26–3.04 Å
   Ti: 4 O at 1.72–1.86 Å
   O: 1 to 2 Ti at 1.72–1.86 Å, 1 to 4 Na at 2.26–3.04 Å